## Relaxed crystal structures (computed, ±0.7 kcal/mol per atom)

### Ca3PI3
Space group I4_132 (No. 214), 56 atoms in the conventional cell
Cell: a = 12.237 Å
Ca ×24 at 0.3750 0.8919 0.8581
P ×8 at 0.3750 0.8750 0.6250
I ×24 at 0.3697 0.3750 0.6197
Volume 229.0 Å³ per formula unit, formation energy -279 kcal/mol

### K3Fe2S4
Space group Pnma (No. 62), 36 atoms in the conventional cell
Cell: a = 7.107 Å, b = 10.946 Å, c = 11.435 Å
K ×8 at 0.5622 0.9237 0.6379
K ×4 at 0.5850 0.7500 0.2699
Fe ×8 at 0.5513 0.8762 0.9686
S ×8 at 0.6539 0.0552 0.8878
S ×4 at 0.7916 0.7500 0.0332
S ×4 at 0.9041 0.7500 0.6611
Volume 222.4 Å³ per formula unit, formation energy -224 kcal/mol

### Hg6Cr2O9
Space group P2_12_12_1 (No. 19), 68 atoms in the conventional cell
Cell: a = 7.306 Å, b = 8.030 Å, c = 20.175 Å
Cr ×4 at 0.9737 0.0849 0.4415
Cr ×4 at 0.2991 0.6850 0.2986
Hg ×4 at 0.9675 0.4414 0.6385
Hg ×4 at 0.1027 0.2816 0.3072
Hg ×4 at 0.5908 0.3488 0.3793
Hg ×4 at 0.4800 0.4765 0.9555
Hg ×4 at 0.7155 0.3151 0.8046
Hg ×4 at 0.1153 0.7502 0.5355
O ×4 at 0.4149 0.7989 0.3557
O ×4 at 0.6254 0.9040 0.0136
O ×4 at 0.4763 0.2147 0.5952
O ×4 at 0.4398 0.5476 0.2671
O ×4 at 0.1250 0.5838 0.3341
O ×4 at 0.8170 0.5194 0.0491
O ×4 at 0.2254 0.9253 0.6030
O ×4 at 0.2774 0.1936 0.7398
O ×4 at 0.3587 0.5420 0.6062
Volume 295.9 Å³ per formula unit, formation energy -392 kcal/mol

### ZrNS2
Space group R3m (No. 160), 12 atoms in the conventional cell
Cell: a = 3.654 Å, c = 24.852 Å
Zr ×3 at 0.3333 0.6667 0.6647
S ×3 at 0.0000 0.0000 0.3895
S ×3 at 0.0000 0.0000 0.6066
N ×3 at 0.6667 0.3333 0.4990
Volume 95.8 Å³ per formula unit, formation energy -6 kcal/mol

### BaEuYBiO6
Space group F-43m (No. 216), 40 atoms in the conventional cell
Cell: a = 8.489 Å
Ba ×4 at 0.7500 0.2500 0.7500
Eu ×4 at 0.7500 0.7500 0.7500
Y ×4 at 0.5000 0.0000 0.5000
Bi ×4 at 0.5000 0.0000 0.0000
O ×24 at 0.7425 0.0000 0.0000
Volume 152.9 Å³ per formula unit, formation energy -617 kcal/mol

### MnN2Cl6
Space group Fm-3m (No. 225), 36 atoms in the conventional cell
Cell: a = 9.249 Å
Mn ×4 at 0.0000 0.5000 0.5000
N ×8 at 0.2500 0.7500 0.2500
Cl ×24 at 0.5000 0.0000 0.2580
Volume 197.8 Å³ per formula unit, formation energy 169 kcal/mol

### Mo2P2O11
Space group P2_1/m (No. 11), 30 atoms in the conventional cell
Cell: a = 7.368 Å, b = 6.331 Å, c = 8.987 Å, β = 104.97 °
Mo ×2 at 0.3215 0.7500 0.6475
Mo ×2 at 0.1045 0.7500 0.2097
P ×2 at 0.4279 0.2500 0.6163
P ×2 at 0.9861 0.7500 0.8312
O ×2 at 0.4656 0.7500 0.8223
O ×4 at 0.3017 0.0543 0.6134
O ×2 at 0.4056 0.7500 0.2484
O ×2 at 0.4804 0.2500 0.4601
O ×2 at 0.0901 0.7500 0.6980
O ×2 at 0.1308 0.2500 0.8535
O ×2 at 0.1331 0.7500 0.9821
O ×4 at 0.1416 0.0578 0.1952
O ×2 at 0.1383 0.7500 0.4083
Volume 202.5 Å³ per formula unit, formation energy -753 kcal/mol

### Na2TiSiO5
Space group P4/nmm (No. 129), 18 atoms in the conventional cell, origin choice 2
Cell: a = 6.456 Å, c = 5.064 Å
Na ×4 at 0.5000 0.0000 0.5000
Ti ×2 at 0.7500 0.7500 0.9349
Si ×2 at 0.7500 0.2500 0.0000
O ×2 at 0.7500 0.7500 0.2704
O ×8 at 0.4572 0.7500 0.8164
Volume 105.5 Å³ per formula unit, formation energy -605 kcal/mol